Relaxed crystal structure (calculated, ±0.03 eV/atom)

BaNiS2
Space group P4/nmm (No. 129), 8 atoms in the conventional cell, origin choice 2
Cell: a = 4.401 Å, c = 8.879 Å
Ba ×2 at 0.7500 0.7500 0.1965
Ni ×2 at 0.2500 0.2500 0.4139
S ×2 at 0.2500 0.7500 0.5000
S ×2 at 0.2500 0.2500 0.1539
Volume 86.0 Å³ per formula unit, formation energy −1.437 eV/atom
Same arrangement of atoms: BaCuS2, BaCoS2